## Relaxed crystal structure (computed, ±3 kJ/mol per atom)

### RbMgBiO3
Space group P1 (No. 1), 6 atoms in the conventional cell
Cell: a = 3.570 Å, b = 5.203 Å, c = 6.488 Å, α = 70.93 °, β = 88.42 °, γ = 87.59 °
Rb ×1 at 0.9508 0.1971 0.8863; neighbours 6 O at 2.81–3.68 Å
Mg ×1 at 0.5017 0.9098 0.4937; neighbours 4 O at 1.93–2.03 Å
Bi ×1 at 0.0826 0.5444 0.3218; neighbours 5 O at 2.11–2.70 Å
O ×1 at 0.0038 0.7257 0.5684; neighbours 2 Mg at 1.99–2.03 Å, 1 Bi at 2.11 Å, 2 Rb at 2.86–3.68 Å
O ×1 at 0.4789 0.8564 0.2048; neighbours 1 Mg at 1.99 Å, 2 Bi at 2.13–2.62 Å, 2 Rb at 2.81–2.92 Å
O ×1 at 0.4821 0.2665 0.5250; neighbours 1 Mg at 1.93 Å, 2 Bi at 2.13–2.70 Å, 2 Rb at 2.83–2.91 Å
Volume 113.8 Å³ per formula unit, formation energy -1074 kJ/mol